## Crystal structure (computed, ±0.7 kcal/mol per atom)

LaCO3F
Space group P-62m (No. 189), 18 atoms in the conventional cell
Cell: a = 7.213 Å, c = 4.894 Å
La ×3 at 0.6732 0.6732 0.5000; neighbours 3 F at 2.36–2.43 Å, 8 O at 2.54–2.91 Å
C ×3 at 0.6028 0.0000 0.0000; neighbours 3 O at 1.28–1.29 Å
O ×6 at 0.0000 0.6868 0.7705; neighbours 1 C at 1.28 Å, 3 La at 2.66–2.91 Å
O ×3 at 0.4238 0.0000 0.0000; neighbours 1 C at 1.29 Å, 2 La at 2.54 Å
F ×1 at 0.0000 0.0000 0.5000; neighbours 3 La at 2.36 Å
F ×2 at 0.6667 0.3333 0.5000; neighbours 3 La at 2.43 Å
Volume 73.5 Å³ per formula unit, formation energy -413 kcal/mol